Polymorphs of Mg6AlCrO8 (computed, from a machine-learned potential, ±10 kJ/mol)

A) Amm2, 152.9 Å³ per formula unit, energy above the lowest 0.0 kJ/mol; a = 8.572 Å, b = 5.971 Å, c = 5.974 Å
   Mg: 6 O at 2.10–2.18 Å
   Al: 6 O at 1.80–2.31 Å
   Cr: 6 O at 2.11–2.50 Å
   O: 0 to 2 Al at 1.80–2.31 Å, 4 to 6 Mg at 2.10–2.18 Å, 0 to 2 Cr at 2.11–2.50 Å
B) Amm2, 152.5 Å³ per formula unit, energy above the lowest 67.8 kJ/mol; a = 8.575 Å, b = 5.974 Å, c = 5.955 Å
   Mg: 6 O at 1.99–2.31 Å
   Al: 6 O at 1.90–2.32 Å
   Cr: 6 O at 2.11–2.30 Å
   O: 0 to 2 Al at 1.90–2.32 Å, 2 to 6 Mg at 1.99–2.31 Å, 0 to 2 Cr at 2.11–2.30 Å


Polymorphs of Mg6AlGa (±5 kJ/mol)

A) Amm2, 165.7 Å³ per formula unit, relative energy 0.0 kJ/mol; a = 4.973 Å, b = 6.294 Å, c = 10.589 Å
   Mg (0.000, 0.750, 0.085): 2 Ga at 3.07 Å, 8 Mg at 3.07–3.15 Å, 2 Al at 3.07 Å
   Mg (0.500, 0.750, 0.914): 8 Mg at 3.04–3.15 Å, 2 Al at 3.06 Å, 2 Ga at 3.06 Å
   Mg (0.500, 0.500, 0.168): 10 Mg at 3.04–3.15 Å, 2 Al at 3.04 Å
   Mg (0.500, 0.500, 0.668): 10 Mg at 3.04–3.15 Å, 2 Ga at 3.04 Å
   Al (0.000, 0.500, 0.334): 10 Mg at 3.04–3.09 Å
   Ga (0.000, 0.500, 0.834): 10 Mg at 3.04–3.09 Å
B) Amm2, 166.1 Å³ per formula unit, relative energy 1.8 kJ/mol; a = 5.078 Å, b = 6.129 Å, c = 10.672 Å
   Mg (0.000, 0.254, 0.088): 8 Mg at 3.02–3.15 Å, 2 Al at 3.06–3.09 Å, 2 Ga at 3.06 Å
   Mg (0.000, 0.000, 0.334): 10 Mg at 3.06–3.11 Å, 2 Al at 3.06 Å
   Mg (0.500, 0.746, 0.412): 8 Mg at 3.02–3.15 Å, 2 Ga at 3.05–3.10 Å, 2 Al at 3.06 Å
   Mg (0.500, 0.000, 0.165): 10 Mg at 3.06–3.11 Å, 2 Ga at 3.06 Å
   Al (0.000, 0.500, 0.337): 10 Mg at 3.06–3.09 Å
   Ga (0.500, 0.500, 0.164): 10 Mg at 3.05–3.10 Å


Polymorphs of Mg6AlHfO8 (±2 kcal/mol)

1) Pm, 178.2 Å³ per formula unit, energy above the lowest 0.0 kcal/mol; a = 3.955 Å, b = 3.956 Å, c = 11.391 Å, β = 90.1 °
   Hf: 4 O at 2.15 Å
   Mg: 4 to 5 O at 1.94–2.16 Å
   Al: 6 O at 1.82–1.98 Å
   O: 0 to 2 Al at 1.82–1.98 Å, 2 to 5 Mg at 1.94–2.16 Å, 0 to 2 Hf at 2.15 Å
2) P1, 172.2 Å³ per formula unit, energy above the lowest 25.4 kcal/mol; a = 4.111 Å, b = 4.179 Å, c = 10.115 Å, α = 82.5 °, β = 87.9 °, γ = 89.3 °
   Hf: 4 O at 2.01–2.34 Å
   Mg: 5 to 6 O at 1.98–2.44 Å
   Al: 4 O at 1.79–2.32 Å
   O: 1 to 6 Mg at 1.98–2.44 Å, 0 to 2 Al at 1.79–2.32 Å, 0 to 2 Hf at 2.01–2.34 Å


Polymorphs of Mg6AlNbO8

1) Amm2, 155.6 Å³ per formula unit, energy above the lowest 17.4 kcal/mol
   Mg: 6 O at 2.07–2.23 Å
   Nb: 6 O at 2.15–2.43 Å
   Al: 4 O at 1.79–1.87 Å
   O: 0 to 1 Al at 1.79–1.87 Å, 4 to 6 Mg at 2.07–2.23 Å, 0 to 2 Nb at 2.15–2.43 Å

2) P1, 160.4 Å³ per formula unit, energy above the lowest 0.0 kcal/mol
   Mg: 5 to 6 O at 1.97–2.24 Å
   Nb: 6 O at 2.10–2.39 Å
   Al: 4 O at 1.75–2.30 Å
   O: 1 to 6 Mg at 1.97–2.24 Å, 0 to 2 Al at 1.75–2.30 Å, 0 to 2 Nb at 2.10–2.39 Å


Polymorphs of Mg6AlSb (±1.2 kcal/mol)

A) Amm2, 175.0 Å³ per formula unit, energy above the lowest 0.0 kcal/mol
   Mg: 2 Al at 3.01–3.25 Å, 8 Mg at 3.06–3.27 Å, 2 Sb at 3.11 Å
   Mg: 2 Al at 3.07 Å, 10 Mg at 3.09–3.20 Å
   Mg: 8 Mg at 3.01–3.27 Å, 2 Al at 3.08 Å, 2 Sb at 3.12–3.15 Å
   Mg: 2 Sb at 3.07 Å, 10 Mg at 3.08–3.20 Å
   Al: 10 Mg at 3.01–3.25 Å
   Sb: 10 Mg at 3.07–3.15 Å
B) Amm2, 174.8 Å³ per formula unit, energy above the lowest 0.3 kcal/mol
   Mg: 2 Al at 3.10–3.15 Å, 2 Sb at 3.12 Å, 8 Mg at 3.14–3.17 Å
   Mg: 8 Mg at 3.05–3.26 Å, 2 Al at 3.12 Å, 2 Sb at 3.17 Å
   Mg: 10 Mg at 3.07–3.17 Å, 2 Al at 3.11 Å
   Mg: 10 Mg at 3.09–3.16 Å, 2 Sb at 3.14 Å
   Al: 10 Mg at 3.10–3.15 Å, 2 Sb at 3.16 Å
   Sb: 10 Mg at 3.12–3.17 Å, 2 Al at 3.16 Å


Polymorphs of Mg6AlSi (±7 meV/atom)

a) Amm2, 161.7 Å³ per formula unit, energy above the lowest 11 meV/atom
   Mg: 8 Mg at 2.95–3.15 Å, 2 Al at 3.02–3.08 Å, 2 Si at 3.02 Å
   Mg: 10 Mg at 3.02–3.09 Å, 2 Al at 3.03 Å
   Mg: 8 Mg at 2.98–3.15 Å, 2 Si at 3.03–3.07 Å, 2 Al at 3.03 Å
   Mg: 10 Mg at 3.03–3.09 Å, 2 Si at 3.03 Å
   Al: 10 Mg at 3.02–3.08 Å
   Si: 10 Mg at 3.02–3.07 Å
b) Pm, 162.2 Å³ per formula unit, energy above the lowest 0 meV/atom
   Mg: 1 Si at 2.94 Å, 2 Al at 3.02–3.13 Å, 8 Mg at 3.03–3.19 Å
   Mg: 8 Mg at 3.01–3.19 Å, 2 Si at 3.04–3.09 Å, 2 Al at 3.05 Å
   Mg: 2 Si at 2.94 Å, 2 Al at 2.96 Å, 8 Mg at 3.01–3.18 Å
   Mg: 8 Mg at 2.93–3.18 Å, 2 Al at 3.15 Å
   Mg: 10 Mg at 2.93–3.28 Å, 2 Al at 3.03 Å
   Mg: 10 Mg at 2.97–3.28 Å, 2 Si at 3.01 Å
   Al: 1 Si at 2.68 Å, 10 Mg at 2.96–3.15 Å
   Si: 1 Al at 2.68 Å, 7 Mg at 2.94–3.09 Å